# Mixtures of solids and their lowest-energy products at 0 K (computed)

HoN + Cr: no products of lower energy found
RuSe2 + 4 Rb = Ru + 2 Rb2Se   -134 ± 6 kcal/mol


# Median bond lengths in relaxed crystals

| bond | neighbours | average length, median (Å) | average length, middle 80% (Å) | crystals | example |
| --- | --- | --- | --- | --- | --- |
| Ho–N | 6 | 2.43 | 2.31–2.45 | 4 | Ho2Si4CN6 |


# Mixtures of solids and their lowest-energy products at 0 K

HoN + AlN: no products of lower energy found

2 Sm2Te3 + 4 UTe3 -> 3 SmTe2 + 3 UTe2 + SmUTe6
Formation energies (kJ/mol): Sm2Te3 -811.4; UTe3 -326.6; SmTe2 -420.8; UTe2 -310.6; SmUTe6 -768.8.
ΔE = 3×(-420.8) + 3×(-310.6) + 1×(-768.8) − 2×(-811.4) − 4×(-326.6) ≈ -34 ± 80 kJ/mol


HoN + YN: no products of lower energy found
4 GeF4 + 4 Pb -> Ge + Ge3F8 + 4 PbF2   -2.86 ± 0.5 eV
2 FeF3 + 3 PbF2 -> Pb3Fe2F12   -0.45 ± 0.12 eV
In2Te3 + 3 Mn -> 2 In + 3 MnTe   -1.58 ± 0.3 eV


HoN + Li3N: no products of lower energy found

WBr6 + RhBr3: no products of lower energy found

PtF4 + CeF4: no products of lower energy found

WBr4 + GdBr3: no products of lower energy found

Dy2Te3 + Tb2Te3: no products of lower energy found

NdCl3 + CuCl2: no products of lower energy found

BBr3 + TmBr3: no products of lower energy found

P3N5 + 2 Mg3N2 ⟶ 3 Mg2PN3
Formation energies (eV): P3N5 -2.54; Mg3N2 -4.53; Mg2PN3 -6.50.
ΔE = 3×(-6.50) − 1×(-2.54) − 2×(-4.53) = -7.90 ± 0.6 eV


# Relaxed crystal structure (±0.7 kcal/mol per atom)

HoNbO4
Space group C2/c (No. 15), 24 atoms in the conventional cell
Cell: a = 6.976 Å, b = 10.897 Å, c = 5.047 Å, β = 131.05 °
Ho ×4 at 0.0000 0.3708 0.2500
Nb ×4 at 0.5000 0.3959 0.2500
O ×8 at 0.6573 0.2896 0.1590
O ×8 at 0.2455 0.0315 0.2103
Volume 72.3 Å³ per formula unit, formation energy -479 kcal/mol